## Crystal structures (computed, from a machine-learned potential, ±0.05 eV/atom)

SnS
Space group Aem2 (No. 39), 8 atoms in the conventional cell
Cell: a = 22.419 Å, b = 5.711 Å, c = 5.794 Å
Sn ×4 at 0.0658 0.7500 0.0058; neighbours 5 S at 2.54–3.19 Å
S ×4 at 0.0471 0.2500 0.9602; neighbours 5 Sn at 2.54–3.19 Å
Volume 185.5 Å³ per formula unit, formation energy -0.381 eV/atom

---

LaNi2B2C
Space group I4/mmm (No. 139), 12 atoms in the conventional cell
Cell: a = 3.780 Å, c = 9.795 Å
La ×2 at 0.0000 0.0000 0.0000; neighbours 4 C at 2.67 Å, 10 B at 3.06–3.41 Å, 8 Ni at 3.09 Å, 4 La at 3.78 Å
Ni ×4 at 0.0000 0.5000 0.2500; neighbours 4 B at 2.12 Å, 4 Ni at 2.67 Å, 4 La at 3.09 Å
B ×4 at 0.0000 0.0000 0.3484; neighbours 1 C at 1.48 Å, 4 Ni at 2.12 Å, 5 La at 3.06–3.41 Å
C ×2 at 0.5000 0.5000 0.0000; neighbours 2 B at 1.48 Å, 4 La at 2.67 Å
Volume 70.0 Å³ per formula unit, formation energy -0.452 eV/atom